X2NiO2 in I4/mmm (No. 139): X = K, Rb and Cs (computed, ±0.7 kcal/mol per atom)

| compound | a (Å) | c (Å) | volume per formula unit (Å³) | X–O distance (Å) | formation energy from the elements (kcal/mol) |
| --- | --- | --- | --- | --- | --- |
| K2NiO2 | 3.903 | 12.845 | 97.9 | 2.70 | -157 |
| Rb2NiO2 | 4.117 | 13.169 | 111.6 | 2.84 | -154 |
| Cs2NiO2 | 4.355 | 13.576 | 128.7 | 3.01 | -156 |